# Relaxed crystal structures (computed, ±3 kJ/mol per atom)

RbCuDy2Se4
Space group Cmcm (No. 63), 32 atoms in the conventional cell
Cell: a = 4.122 Å, b = 14.099 Å, c = 14.255 Å
Rb ×4 at 0.5000 0.1115 0.2500; neighbours 8 Se at 3.27–3.90 Å
Dy ×8 at 0.0000 0.1337 0.5639; neighbours 6 Se at 2.81–2.94 Å
Cu ×4 at 0.0000 0.3376 0.2500; neighbours 4 Se at 2.45 Å
Se ×4 at 0.0000 0.0687 0.7500; neighbours 2 Cu at 2.45 Å, 2 Dy at 2.81 Å, 2 Rb at 3.27 Å
Se ×8 at 0.5000 0.2627 0.6091; neighbours 1 Cu at 2.46 Å, 3 Dy at 2.82–2.87 Å, 2 Rb at 3.38 Å
Se ×4 at 0.5000 0.0000 0.0000; neighbours 4 Dy at 2.94 Å, 2 Rb at 3.90 Å
Volume 207.1 Å³ per formula unit, formation energy -1368 kJ/mol

Cu3DyS3
Space group R-3 (No. 148), 42 atoms in the conventional cell
Cell: a = 6.686 Å, c = 18.912 Å
Dy ×6 at 0.6667 0.3333 0.4997; neighbours 6 S at 2.72 Å
Cu ×18 at 0.3378 0.3375 0.3765; neighbours 4 S at 2.33–2.41 Å
S ×18 at 0.3343 0.3333 0.5825; neighbours 4 Cu at 2.33–2.41 Å, 2 Dy at 2.72 Å
Volume 122.0 Å³ per formula unit, formation energy -727 kJ/mol

CuDyS2
Space group Pnma (No. 62), 16 atoms in the conventional cell
Cell: a = 13.412 Å, b = 3.964 Å, c = 6.211 Å
Dy ×4 at 0.3649 0.2500 0.4935; neighbours 6 S at 2.65–2.79 Å
Cu ×4 at 0.5476 0.2500 0.1188; neighbours 4 S at 2.30–2.45 Å
S ×4 at 0.9622 0.7500 0.2414; neighbours 3 Cu at 2.35–2.45 Å, 3 Dy at 2.78 Å
S ×4 at 0.2948 0.7500 0.7333; neighbours 1 Cu at 2.30 Å, 3 Dy at 2.65–2.68 Å
Volume 82.6 Å³ per formula unit, formation energy -630 kJ/mol

Cu2DyS2
Space group P-3m1 (No. 164), 5 atoms in the conventional cell
Cell: a = 3.882 Å, c = 6.420 Å
Dy ×1 at 0.0000 0.0000 0.5000; neighbours 6 S at 2.78 Å
Cu ×2 at 0.6667 0.3333 0.1363; neighbours 4 S at 2.34–2.43 Å
S ×2 at 0.6667 0.3333 0.7572; neighbours 4 Cu at 2.34–2.43 Å, 3 Dy at 2.78 Å
Volume 83.8 Å³ per formula unit, formation energy -502 kJ/mol

---

# Relaxed crystal structures (±0.05 eV/atom)

Dy3Cu20Sb11
Space group F-43m (No. 216), 272 atoms in the conventional cell
Cell: a = 16.754 Å
Dy ×24 at 0.2612 0.5000 0.0000; neighbours 8 Sb at 3.16–3.34 Å, 10 Cu at 3.22–3.71 Å
Cu ×48 at 0.8094 0.4992 0.3094; neighbours 4 Sb at 2.62–2.71 Å, 5 Cu at 2.66–2.81 Å, 2 Dy at 3.29 Å
Cu ×16 at 0.4478 0.5522 0.4478; neighbours 3 Cu at 2.47 Å, 3 Sb at 2.63 Å, 3 Dy at 3.71 Å
Cu ×48 at 0.3643 0.7459 0.3643; neighbours 6 Cu at 2.61–2.80 Å, 4 Sb at 2.65–2.75 Å, 1 Dy at 3.23 Å
Cu ×48 at 0.3647 0.2545 0.3647; neighbours 6 Cu at 2.61–2.82 Å, 4 Sb at 2.64–2.72 Å, 1 Dy at 3.22 Å
Sb ×48 at 0.3431 0.4992 0.3431; neighbours 7 Cu at 2.62–2.75 Å, 2 Dy at 3.16 Å
Sb ×16 at 0.3966 0.6034 0.8966; neighbours 6 Cu at 2.64–2.71 Å, 3 Dy at 3.34 Å
Sb ×4 at 0.2500 0.7500 0.7500; neighbours 12 Cu at 2.72 Å
Sb ×16 at 0.6030 0.3970 0.1030; neighbours 6 Cu at 2.65–2.69 Å, 3 Dy at 3.34 Å
Sb ×4 at 0.7500 0.2500 0.2500; neighbours 12 Cu at 2.71 Å
Volume 587.9 Å³ per formula unit, formation energy -0.276 eV/atom
Same arrangement of atoms: Tb3Cu20Sb11, Tm3Cu20Sb11

CuDy3Se6
Space group Pca2_1 (No. 29), 40 atoms in the conventional cell
Cell: a = 7.667 Å, b = 7.022 Å, c = 16.744 Å
Dy ×4 at 0.4488 0.2621 0.7527; neighbours 8 Se at 2.77–3.06 Å
Dy ×4 at 0.0545 0.2298 0.5886; neighbours 8 Se at 2.91–3.04 Å
Dy ×4 at 0.4410 0.2428 0.4099; neighbours 8 Se at 2.86–3.09 Å
Cu ×4 at 0.7141 0.4006 0.5206; neighbours 4 Se at 2.39–2.55 Å
Se ×4 at 0.4120 0.3839 0.5841; neighbours 2 Cu at 2.39–2.55 Å, 4 Dy at 2.93–3.09 Å
Se ×4 at 0.0909 0.3807 0.4194; neighbours 1 Cu at 2.47 Å, 4 Dy at 2.86–3.04 Å
Se ×4 at 0.7531 0.0719 0.6771; neighbours 1 Se at 2.49 Å, 4 Dy at 2.96–3.06 Å
Se ×4 at 0.7454 0.0718 0.3260; neighbours 1 Se at 2.49 Å, 4 Dy at 2.96–3.04 Å
Se ×4 at 0.7498 0.0646 0.4994; neighbours 1 Cu at 2.40 Å, 4 Dy at 2.96–3.07 Å
Se ×4 at 0.1015 0.3797 0.7492; neighbours 4 Dy at 2.77–2.91 Å
Volume 225.4 Å³ per formula unit, formation energy -1.705 eV/atom

Dy3Cu11Si4
Space group P6_3/mmc (No. 194), 36 atoms in the conventional cell
Cell: a = 8.381 Å, c = 8.559 Å
Dy ×6 at 0.1983 0.3967 0.2500; neighbours 5 Si at 2.88–3.09 Å, 10 Cu at 2.94–2.99 Å, 2 Dy at 3.39 Å
Cu ×12 at 0.1503 0.3007 0.5903; neighbours 3 Si at 2.58–2.66 Å, 6 Cu at 2.67–2.75 Å, 3 Dy at 2.94–2.99 Å
Cu ×6 at 0.5661 0.1322 0.2500; neighbours 2 Si at 2.34 Å, 8 Cu at 2.52–2.68 Å, 2 Dy at 2.94 Å
Cu ×4 at 0.3333 0.6667 0.9906; neighbours 3 Si at 2.42 Å, 6 Cu at 2.52–2.75 Å, 3 Dy at 2.96 Å
Si ×6 at 0.5000 0.0000 0.0000; neighbours 8 Cu at 2.34–2.66 Å, 4 Dy at 3.09 Å
Si ×2 at 0.0000 0.0000 0.2500; neighbours 6 Cu at 2.58 Å, 3 Dy at 2.88 Å
Volume 260.3 Å³ per formula unit, formation energy -0.331 eV/atom
Same arrangement of atoms: Tm3Cu11Si4, Y3Ni11Ge4, Lu3Cu11Si4, Er3Cu11Si4